# Crystal structures (calculated, ±0.05 eV per atom)

### KCo2H3Se2O10
Space group Cm (No. 8), 36 atoms in the conventional cell
Cell: a = 9.037 Å, b = 6.462 Å, c = 7.627 Å, β = 114.10 °
K ×2; neighbours 8 O at 2.73–2.92 Å
Co ×4; neighbours 6 O at 2.00–2.20 Å
H ×2; neighbours 1 O at 0.97 Å
H ×2; neighbours 1 O at 0.97 Å
H ×2; neighbours 1 O at 1.03 Å
Se ×2; neighbours 4 O at 1.61–1.67 Å
Se ×2; neighbours 4 O at 1.61–1.67 Å
O ×2; neighbours 1 Se at 1.67 Å, 2 Co at 2.18 Å, 1 K at 2.92 Å
O ×2; neighbours 1 Se at 1.67 Å, 2 Co at 2.20 Å, 1 K at 2.92 Å
O ×2; neighbours 1 Se at 1.61 Å, 1 K at 2.75 Å
O ×2; neighbours 1 Se at 1.61 Å, 1 K at 2.73 Å
O ×2; neighbours 1 H at 0.97 Å, 2 Co at 2.00 Å
O ×2; neighbours 2 H at 0.97–1.03 Å, 2 Co at 2.11 Å
O ×4; neighbours 1 Se at 1.64 Å, 1 Co at 2.06 Å, 1 K at 2.73 Å
O ×4; neighbours 1 Se at 1.64 Å, 1 Co at 2.05 Å, 1 K at 2.73 Å
Volume 203.3 Å³ per formula unit, formation energy -22.18 eV per formula unit

---

### K2CoH12Se2O14
Space group P2_1/c (No. 14), 62 atoms in the conventional cell
Cell: a = 6.233 Å, b = 12.236 Å, c = 9.139 Å, β = 103.70 °
K ×4; neighbours 8 O at 2.72–3.45 Å
Co ×2; neighbours 6 O at 2.02–2.13 Å
H ×4; neighbours 1 O at 0.98 Å
H ×4; neighbours 1 O at 0.98 Å
H ×4; neighbours 1 O at 0.98 Å
H ×4; neighbours 1 O at 0.98 Å
H ×4; neighbours 1 O at 0.98 Å
H ×4; neighbours 1 O at 0.98 Å
Se ×4; neighbours 4 O at 1.63 Å
O ×4; neighbours 1 Se at 1.64 Å, 2 K at 2.77–2.93 Å
O ×4; neighbours 1 Se at 1.63 Å, 2 K at 2.95–3.45 Å
O ×4; neighbours 1 Se at 1.64 Å, 1 K at 2.72 Å
O ×4; neighbours 1 Se at 1.64 Å, 1 K at 2.79 Å
O ×4; neighbours 2 H at 0.98 Å, 1 Co at 2.13 Å, 1 K at 3.00 Å
O ×4; neighbours 2 H at 0.98 Å, 1 Co at 2.13 Å, 1 K at 2.93 Å
O ×4; neighbours 2 H at 0.98 Å, 1 Co at 2.02 Å
Volume 338.6 Å³ per formula unit, formation energy -38.51 eV per formula unit

---

### K2CoH4Se2O10
Space group P-1 (No. 2), 19 atoms in the conventional cell
Cell: a = 5.534 Å, b = 6.495 Å, c = 7.390 Å, α = 110.95 °, β = 96.64 °, γ = 105.44 °
K ×2; neighbours 10 O at 2.71–3.53 Å
Co ×1; neighbours 6 O at 2.09 Å
H ×2; neighbours 1 O at 0.97 Å
H ×2; neighbours 1 O at 0.98 Å
Se ×2; neighbours 4 O at 1.62–1.65 Å
O ×2; neighbours 1 Se at 1.65 Å, 1 Co at 2.09 Å, 2 K at 2.75–2.79 Å
O ×2; neighbours 1 Se at 1.65 Å, 1 Co at 2.09 Å, 2 K at 2.79–3.47 Å
O ×2; neighbours 1 Se at 1.63 Å, 2 K at 2.71–2.78 Å
O ×2; neighbours 1 Se at 1.62 Å, 3 K at 2.93–3.53 Å
O ×2; neighbours 2 H at 0.97 Å, 1 Co at 2.10 Å, 1 K at 2.75 Å
Volume 232.5 Å³ per formula unit, formation energy -25.03 eV per formula unit

---

### Co5LaH3
Space group P2/m (No. 10), 9 atoms in the conventional cell
Cell: a = 5.043 Å, b = 4.026 Å, c = 5.291 Å, β = 118.24 °
La ×1; neighbours 6 H at 2.38–2.52 Å
Co ×1; neighbours 6 Co at 2.40–2.52 Å
Co ×2; neighbours 1 H at 1.77 Å, 4 Co at 2.40–2.49 Å
Co ×1; neighbours 2 H at 1.65 Å, 6 Co at 2.49–2.52 Å
Co ×1; neighbours 4 H at 1.62–2.01 Å
H ×1; neighbours 4 Co at 1.77–2.01 Å, 2 La at 2.52 Å
H ×2; neighbours 2 Co at 1.62–1.65 Å, 2 La at 2.38 Å
Volume 94.6 Å³ per formula unit, formation energy -0.69 eV per formula unit

---

### LiCo2H3P4O14
Space group Cc (No. 9), 96 atoms in the conventional cell
Cell: a = 10.985 Å, b = 12.769 Å, c = 8.915 Å, β = 123.12 °
Li ×4; neighbours 4 O at 1.90–2.02 Å
Co ×4; neighbours 6 O at 2.05–2.15 Å
Co ×4; neighbours 6 O at 2.04–2.13 Å
P ×4; neighbours 4 O at 1.50–1.60 Å
P ×4; neighbours 4 O at 1.50–1.57 Å
P ×4; neighbours 4 O at 1.49–1.57 Å
P ×4; neighbours 4 O at 1.50–1.59 Å
H ×4; neighbours 1 O at 0.99 Å
H ×4; neighbours 1 O at 1.02 Å
H ×4; neighbours 1 O at 1.00 Å
O ×4; neighbours 1 P at 1.53 Å, 2 Co at 2.06–2.08 Å
O ×4; neighbours 1 P at 1.50 Å, 1 Li at 1.96 Å, 1 Co at 2.05 Å
O ×4; neighbours 1 P at 1.51 Å, 2 Co at 2.04–2.13 Å
O ×4; neighbours 2 P at 1.57–1.60 Å
O ×4; neighbours 1 P at 1.51 Å, 2 Co at 2.09–2.11 Å
O ×4; neighbours 1 P at 1.49 Å, 1 Co at 2.13 Å
O ×4; neighbours 1 P at 1.50 Å, 1 Li at 1.90 Å
O ×4; neighbours 1 H at 1.02 Å, 1 P at 1.56 Å, 1 Li at 2.02 Å
O ×4; neighbours 1 H at 0.99 Å, 1 P at 1.54 Å
O ×4; neighbours 2 P at 1.57–1.59 Å
O ×4; neighbours 1 P at 1.51 Å, 2 Co at 2.05–2.15 Å
O ×4; neighbours 1 P at 1.51 Å, 1 Co at 2.08 Å
O ×4; neighbours 1 H at 1.00 Å, 1 P at 1.53 Å
O ×4; neighbours 1 P at 1.50 Å, 1 Li at 1.96 Å, 1 Co at 2.05 Å
Volume 261.8 Å³ per formula unit, formation energy -50.76 eV per formula unit

---

### Li4Co3H18P4O24
Space group P2_1/c (No. 14), 106 atoms in the conventional cell
Cell: a = 7.143 Å, b = 9.009 Å, c = 14.533 Å, β = 93.64 °
Li ×4; neighbours 4 O at 1.95–2.34 Å
Li ×4; neighbours 5 O at 2.00–2.31 Å
Co ×4; neighbours 5 O at 1.99–2.34 Å
Co ×2; neighbours 6 O at 2.01–2.13 Å
P ×4; neighbours 4 O at 1.52–1.55 Å
P ×4; neighbours 4 O at 1.51–1.58 Å
H ×4; neighbours 1 O at 0.97 Å
H ×4; neighbours 1 O at 1.00 Å
H ×4; neighbours 1 O at 0.97 Å
H ×4; neighbours 1 O at 0.98 Å
H ×4; neighbours 1 O at 0.98 Å
H ×4; neighbours 1 O at 0.99 Å
H ×4; neighbours 1 O at 0.98 Å
H ×4; neighbours 1 O at 0.97 Å
H ×4; neighbours 1 O at 0.99 Å
O ×4; neighbours 1 P at 1.54 Å, 1 Co at 2.00 Å
O ×4; neighbours 1 P at 1.55 Å, 1 Co at 2.01 Å
O ×4; neighbours 1 H at 1.00 Å, 1 P at 1.58 Å
O ×4; neighbours 1 P at 1.54 Å, 1 Co at 2.03 Å, 1 Li at 2.34 Å
O ×4; neighbours 1 P at 1.52 Å, 1 Li at 2.00 Å
O ×4; neighbours 1 P at 1.53 Å, 2 Co at 2.01–2.34 Å
O ×4; neighbours 2 H at 0.97 Å, 1 Li at 1.95 Å
O ×4; neighbours 2 H at 0.98 Å, 2 Li at 2.09–2.11 Å
O ×4; neighbours 1 P at 1.54 Å, 1 Co at 1.99 Å
O ×4; neighbours 2 H at 0.98 Å, 1 Co at 2.09 Å, 1 Li at 2.19 Å
O ×4; neighbours 2 H at 0.97 Å, 1 Co at 2.13 Å, 1 Li at 2.21 Å
O ×4; neighbours 1 P at 1.51 Å, 2 Li at 2.01–2.31 Å
Volume 466.7 Å³ per formula unit, formation energy -91.23 eV per formula unit

---

### Li2CoHPO5
Space group P-1 (No. 2), 20 atoms in the conventional cell
Cell: a = 5.257 Å, b = 5.432 Å, c = 7.415 Å, α = 108.58 °, β = 109.67 °, γ = 94.89 °
Li ×2; neighbours 6 O at 1.95–2.35 Å
Li ×2; neighbours 4 O at 1.91–2.12 Å
Co ×1; neighbours 6 O at 2.10–2.16 Å
Co ×1; neighbours 6 O at 2.07–2.12 Å
P ×2; neighbours 4 O at 1.53–1.54 Å
H ×2; neighbours 1 O at 0.97 Å
O ×2; neighbours 1 H at 0.97 Å, 2 Li at 1.93–2.12 Å, 2 Co at 2.07–2.10 Å
O ×2; neighbours 1 P at 1.54 Å, 2 Li at 1.99–2.18 Å, 1 Co at 2.12 Å
O ×2; neighbours 1 P at 1.54 Å, 2 Li at 1.96–2.12 Å, 1 Co at 2.16 Å
O ×2; neighbours 1 P at 1.53 Å, 2 Li at 1.95–2.35 Å, 1 Co at 2.10 Å
O ×2; neighbours 1 P at 1.53 Å, 2 Li at 1.91–2.32 Å, 1 Co at 2.12 Å
Volume 92.3 Å³ per formula unit, formation energy -21.45 eV per formula unit

---

### LiCoH8S2O12
Space group Pc (No. 7), 48 atoms in the conventional cell
Cell: a = 5.573 Å, b = 7.551 Å, c = 10.368 Å, β = 104.45 °
Li ×2; neighbours 5 O at 1.94–2.40 Å
Co ×2; neighbours 6 O at 1.87–1.90 Å
H ×2; neighbours 1 O at 0.98 Å
H ×2; neighbours 1 O at 1.00 Å
H ×2; neighbours 1 O at 1.00 Å
H ×2; neighbours 1 O at 0.99 Å
H ×2; neighbours 1 O at 0.98 Å
H ×2; neighbours 1 O at 0.98 Å
H ×2; neighbours 1 O at 0.99 Å
H ×2; neighbours 1 O at 0.97 Å
S ×2; neighbours 4 O at 1.45–1.51 Å
S ×2; neighbours 4 O at 1.46–1.51 Å
O ×2; neighbours 1 S at 1.51 Å, 1 Co at 1.89 Å
O ×2; neighbours 1 S at 1.45 Å, 1 Li at 2.06 Å
O ×2; neighbours 2 H at 0.98 Å, 1 Co at 1.87 Å
O ×2; neighbours 1 S at 1.46 Å
O ×2; neighbours 2 H at 1.00 Å, 1 Co at 1.90 Å, 1 Li at 2.18 Å
O ×2; neighbours 1 S at 1.47 Å
O ×2; neighbours 1 S at 1.49 Å, 1 Li at 2.09 Å
O ×2; neighbours 2 H at 0.98 Å, 1 Co at 1.89 Å
O ×2; neighbours 1 S at 1.47 Å, 1 Li at 1.94 Å
O ×2; neighbours 2 H at 0.97 Å, 1 Co at 1.90 Å
O ×2; neighbours 1 S at 1.46 Å, 1 Li at 2.40 Å
O ×2; neighbours 1 S at 1.51 Å, 1 Co at 1.89 Å
Volume 211.3 Å³ per formula unit, formation energy -33.34 eV per formula unit